## Crystal structures (computed, ±3 kJ/mol per atom)

### Ca4V5Te3O18
Space group C2 (No. 5), 120 atoms in the conventional cell
Cell: a = 14.776 Å, b = 10.559 Å, c = 11.158 Å, β = 97.04 °
Ca ×4 at 0.2132 0.3643 0.1001; neighbours 8 O at 2.35–2.94 Å
Ca ×4 at 0.0512 0.5442 0.2991; neighbours 6 O at 2.27–2.76 Å
Ca ×4 at 0.0395 0.8864 0.7720; neighbours 7 O at 2.24–3.12 Å
Ca ×4 at 0.7028 0.5486 0.6110; neighbours 7 O at 2.34–2.58 Å
V ×4 at 0.1527 0.3512 0.5628; neighbours 5 O at 1.71–2.00 Å, 1 V at 2.84 Å
V ×4 at 0.6425 0.5531 0.0604; neighbours 4 O at 1.69–1.74 Å
V ×4 at 0.8437 0.4734 0.1791; neighbours 6 O at 1.84–2.23 Å
V ×4 at 0.3344 0.3846 0.6739; neighbours 5 O at 1.65–2.03 Å, 1 V at 2.84 Å
V ×2 at 0.0000 0.0991 0.5000; neighbours 6 O at 1.79–2.53 Å
V ×2 at 0.0000 0.3440 0.0000; neighbours 6 O at 1.89–2.08 Å
Te ×4 at 0.1633 0.7037 0.6220; neighbours 2 O at 1.95–2.00 Å
Te ×4 at 0.0103 0.2374 0.2402; neighbours 2 O at 1.98–2.01 Å
Te ×4 at 0.1597 0.6959 0.0935; neighbours 3 O at 1.85–1.97 Å
O ×4 at 0.6844 0.3573 0.7178; neighbours 1 Te at 1.95 Å, 3 Ca at 2.32–2.38 Å
O ×4 at 0.0680 0.3658 0.6888; neighbours 2 V at 2.00–2.17 Å, 1 Te at 2.01 Å, 1 Ca at 2.59 Å
O ×4 at 0.0949 0.4458 0.9525; neighbours 2 V at 1.84–1.89 Å, 1 Ca at 2.41 Å
O ×4 at 0.9086 0.1948 0.9674; neighbours 2 V at 1.69–2.08 Å, 1 Ca at 2.58 Å
O ×4 at 0.0927 0.7500 0.2264; neighbours 1 Te at 1.97 Å, 1 V at 2.03 Å, 2 Ca at 2.42 Å
O ×4 at 0.0479 0.0525 0.6489; neighbours 1 V at 1.79 Å, 2 Ca at 2.24–2.38 Å
O ×4 at 0.9351 0.3848 0.8348; neighbours 1 Te at 1.98 Å, 1 V at 2.02 Å, 2 Ca at 2.28–2.40 Å
O ×4 at 0.7574 0.5940 0.0783; neighbours 2 V at 1.74–2.04 Å, 1 Ca at 2.94 Å
O ×4 at 0.1514 0.4585 0.4475; neighbours 1 V at 1.71 Å, 2 Ca at 2.27–2.51 Å
O ×4 at 0.2418 0.7545 0.4047; neighbours 2 V at 1.86–1.92 Å, 1 Ca at 2.34 Å
O ×4 at 0.3954 0.4921 0.8098; neighbours 2 V at 1.74–2.02 Å, 1 Ca at 2.49 Å
O ×4 at 0.2236 0.4599 0.6833; neighbours 3 V at 1.83–1.97 Å
O ×4 at 0.9067 0.6251 0.2542; neighbours 1 V at 1.99 Å, 1 Te at 2.00 Å, 2 Ca at 2.30–2.90 Å
O ×4 at 0.3788 0.4471 0.0547; neighbours 1 V at 1.70 Å, 2 Ca at 2.24–2.70 Å
O ×4 at 0.2086 0.5650 0.1904; neighbours 1 Te at 1.85 Å, 3 Ca at 2.35–2.76 Å
O ×4 at 0.2461 0.3132 0.8907; neighbours 1 Te at 1.85 Å, 1 V at 2.23 Å, 1 Ca at 2.50 Å
O ×4 at 0.3849 0.4423 0.5617; neighbours 2 V at 1.65–2.53 Å, 2 Ca at 2.46–3.12 Å
O ×4 at 0.9055 0.2086 0.5071; neighbours 2 V at 1.82–1.86 Å, 1 Ca at 2.58 Å
Volume 431.9 Å³ per formula unit, formation energy −6710 kJ/mol

### Ca2WTeO6
Space group P2_1 (No. 4), 20 atoms in the conventional cell
Cell: a = 5.685 Å, b = 6.443 Å, c = 7.939 Å, β = 92.46 °
Ca ×2 at 0.7554 0.5243 0.9811; neighbours 6 O at 2.32–2.55 Å
Ca ×2 at 0.7169 0.4870 0.5211; neighbours 6 O at 2.27–2.48 Å
Te ×2 at 0.1897 0.4435 0.3381; neighbours 3 O at 1.99–2.28 Å
W ×2 at 0.2577 0.5069 0.7609; neighbours 6 O at 1.80–2.13 Å
O ×2 at 0.0991 0.3411 0.9062; neighbours 1 W at 1.84 Å, 2 Ca at 2.36–2.38 Å
O ×2 at 0.3376 0.6496 0.5507; neighbours 1 W at 1.98 Å, 2 Ca at 2.27–2.42 Å, 1 Te at 2.28 Å
O ×2 at 0.5265 0.3563 0.7611; neighbours 1 W at 1.81 Å, 2 Ca at 2.38 Å
O ×2 at 0.9245 0.6562 0.7425; neighbours 1 Te at 2.05 Å, 1 W at 2.12 Å, 2 Ca at 2.32–2.34 Å
O ×2 at 0.6255 0.2113 0.1047; neighbours 1 W at 1.80 Å, 2 Ca at 2.37–2.55 Å
O ×2 at 0.1105 0.3237 0.5598; neighbours 1 Te at 1.99 Å, 1 W at 2.13 Å, 2 Ca at 2.48 Å
Volume 145.3 Å³ per formula unit, formation energy −2341 kJ/mol

### Ca4W5Te3O18
Space group C2 (No. 5), 120 atoms in the conventional cell
Cell: a = 16.599 Å, b = 12.181 Å, c = 9.727 Å, β = 90.07 °
Ca ×4 at 0.7235 0.8193 0.1269; neighbours 6 O at 2.34–2.67 Å
Ca ×4 at 0.4930 0.9418 0.3256; neighbours 6 O at 2.18–2.61 Å, 1 Te at 2.93 Å
Ca ×4 at 0.4827 0.4702 0.8335; neighbours 6 O at 2.20–2.69 Å
Ca ×4 at 0.1954 0.0294 0.6067; neighbours 6 O at 2.35–2.84 Å
Te ×4 at 0.5811 0.1863 0.5226; neighbours 1 O at 1.99 Å
Te ×4 at 0.5064 0.7251 0.1959; neighbours 1 O at 2.12 Å, 1 W at 2.74 Å, 1 Ca at 2.93 Å
Te ×4 at 0.5801 0.2108 0.0246; neighbours 1 O at 2.00 Å
W ×4 at 0.6776 0.8233 0.5168; neighbours 6 O at 1.74–2.50 Å
W ×4 at 0.1864 0.0601 0.9962; neighbours 6 O at 1.74–2.33 Å
W ×4 at 0.3233 0.9921 0.2205; neighbours 6 O at 1.91–2.10 Å, 1 W at 2.54 Å
W ×4 at 0.8140 0.9063 0.7348; neighbours 6 O at 1.89–2.09 Å, 1 W at 2.54 Å
W ×2 at 0.5000 0.4709 0.5000; neighbours 4 O at 1.83–1.85 Å
W ×2 at 0.5000 0.8867 0.0000; neighbours 4 O at 1.87–1.98 Å, 2 Te at 2.74 Å
O ×4 at 0.2573 0.8543 0.6296; neighbours 1 W at 1.83 Å, 2 Ca at 2.38–2.43 Å
O ×4 at 0.6358 0.8586 0.7041; neighbours 2 W at 1.91–2.00 Å, 1 Ca at 2.38 Å
O ×4 at 0.5756 0.9726 0.9072; neighbours 2 W at 1.87–2.10 Å, 1 Ca at 2.56 Å
O ×4 at 0.3366 0.6971 0.0380; neighbours 1 W at 1.74 Å, 1 Ca at 2.40 Å
O ×4 at 0.5964 0.3171 0.1784; neighbours 1 Te at 2.00 Å, 1 W at 2.03 Å, 1 Ca at 2.28 Å
O ×4 at 0.0559 0.0239 0.6485; neighbours 1 W at 1.83 Å, 2 Ca at 2.27–2.35 Å
O ×4 at 0.4150 0.8539 0.8625; neighbours 1 W at 1.98 Å, 1 Te at 2.12 Å, 2 Ca at 2.34–2.61 Å
O ×4 at 0.2788 0.1137 0.1163; neighbours 2 W at 1.94–2.03 Å, 1 Ca at 2.67 Å
O ×4 at 0.5902 0.9054 0.4687; neighbours 1 W at 1.82 Å, 2 Ca at 2.18–2.47 Å
O ×4 at 0.2277 0.7852 0.3633; neighbours 2 W at 1.89–2.01 Å
O ×4 at 0.8558 0.0407 0.8077; neighbours 2 W at 1.91–2.05 Å, 1 Ca at 2.29 Å
O ×4 at 0.7411 0.9954 0.6056; neighbours 3 W at 2.00–2.50 Å, 1 Ca at 2.36 Å
O ×4 at 0.4069 0.0871 0.3163; neighbours 1 Te at 1.99 Å, 1 W at 2.03 Å, 1 Ca at 2.28 Å
O ×4 at 0.9086 0.9900 0.0398; neighbours 1 W at 1.83 Å, 2 Ca at 2.20–2.37 Å
O ×4 at 0.7604 0.0123 0.1555; neighbours 1 W at 1.82 Å, 2 Ca at 2.43 Å
O ×4 at 0.7519 0.9045 0.9116; neighbours 3 W at 2.01–2.33 Å, 1 Ca at 2.38 Å
O ×4 at 0.9069 0.9328 0.5933; neighbours 2 W at 1.85–2.09 Å, 2 Ca at 2.69–2.84 Å
O ×4 at 0.3519 0.6874 0.5063; neighbours 1 W at 1.74 Å, 1 Ca at 2.35 Å
Volume 491.7 Å³ per formula unit, formation energy −6065 kJ/mol

### Ca3Zn3Te2O12
Space group Ia-3d (No. 230), 160 atoms in the conventional cell
Cell: a = 12.535 Å
Ca ×24 at 0.7500 0.1250 0.5000; neighbours 8 O at 2.42–2.54 Å
Zn ×24 at 0.7500 0.1250 0.0000; neighbours 4 O at 1.93 Å
Te ×16 at 0.7500 0.7500 0.7500; neighbours 6 O at 1.92 Å
O ×96 at 0.1079 0.7002 0.7233; neighbours 1 Te at 1.92 Å, 1 Zn at 1.93 Å, 2 Ca at 2.42–2.54 Å
Volume 246.2 Å³ per formula unit, formation energy −4292 kJ/mol
Same arrangement of atoms: Mg3Cu2Ge3O12, Mg3Mo2Ge3O12, Y3Ga3Fe2O12, Sr3Al2Si3O12

### CaTi4O6
Space group Cmcm (No. 63), 44 atoms in the conventional cell
Cell: a = 3.040 Å, b = 9.813 Å, c = 15.031 Å
Ca ×4 at 0.5000 0.1527 0.2500; neighbours 8 O at 2.31–2.59 Å
Ti ×8 at 0.5000 0.3487 0.5402; neighbours 6 O at 2.05–2.21 Å, 3 Ti at 2.74–2.76 Å
Ti ×8 at 0.0000 0.3981 0.1281; neighbours 6 O at 1.95–2.17 Å, 1 Ti at 2.76 Å
O ×4 at 0.5000 0.0000 0.0000; neighbours 6 Ti at 2.17–2.21 Å
O ×8 at 0.0000 0.0364 0.3458; neighbours 3 Ti at 2.05–2.07 Å, 2 Ca at 2.38 Å
O ×8 at 0.5000 0.2662 0.4056; neighbours 5 Ti at 2.06–2.18 Å, 1 Ca at 2.59 Å
O ×4 at 0.0000 0.3304 0.2500; neighbours 2 Ti at 1.95 Å, 2 Ca at 2.31 Å
Volume 112.1 Å³ per formula unit, formation energy −3202 kJ/mol

### CaTi5O7
Space group Cmcm (No. 63), 52 atoms in the conventional cell
Cell: a = 3.054 Å, b = 9.785 Å, c = 17.640 Å
Ca ×4 at 0.0000 0.3005 0.2500; neighbours 8 O at 2.32–2.61 Å
Ti ×8 at 0.5000 0.3026 0.0733; neighbours 6 O at 2.02–2.20 Å, 3 Ti at 2.69–2.78 Å
Ti ×8 at 0.5000 0.4547 0.6452; neighbours 6 O at 1.96–2.11 Å, 1 Ti at 2.69 Å
Ti ×4 at 0.5000 0.0000 0.0000; neighbours 6 O at 2.22–2.25 Å, 4 Ti at 2.78 Å
O ×8 at 0.0000 0.1516 0.4587; neighbours 6 Ti at 2.07–2.25 Å
O ×8 at 0.5000 0.1858 0.3320; neighbours 3 Ti at 2.02–2.09 Å, 2 Ca at 2.38 Å
O ×8 at 0.0000 0.4153 0.3835; neighbours 5 Ti at 2.03–2.22 Å, 1 Ca at 2.61 Å
O ×4 at 0.5000 0.4785 0.2500; neighbours 2 Ti at 1.96 Å, 2 Ca at 2.32 Å
Volume 131.8 Å³ per formula unit, formation energy −3686 kJ/mol